## Relaxed crystal structures (computed, ±5 kJ/mol per atom)

### LaNi3
Space group R-3m (No. 166), 36 atoms in the conventional cell
Cell: a = 5.060 Å, c = 24.913 Å
La ×6; neighbours 12 Ni at 2.91–3.21 Å, 10 La at 3.24–5.06 Å
La ×3; neighbours 18 Ni at 2.92–3.23 Å, 8 La at 3.45–5.06 Å
Ni ×18; neighbours 7 Ni at 2.47–2.59 Å, 5 La at 2.91–3.23 Å
Ni ×3; neighbours 6 Ni at 2.59 Å, 6 La at 3.00 Å
Ni ×6; neighbours 9 Ni at 2.47–2.92 Å, 3 La at 2.92 Å
Volume 61.4 Å³ per formula unit, formation energy -116 kJ/mol

### BaO4
Space group P2_1/c (No. 14), 20 atoms in the conventional cell
Cell: a = 4.204 Å, b = 10.218 Å, c = 8.112 Å, β = 104.82 °
Ba ×4; neighbours 12 O at 2.71–3.57 Å
O ×4; neighbours 1 O at 1.33 Å, 3 Ba at 2.79–2.89 Å
O ×4; neighbours 1 O at 1.33 Å, 3 Ba at 2.76–2.79 Å
O ×4; neighbours 1 O at 1.33 Å, 3 Ba at 2.80–2.85 Å
O ×4; neighbours 1 O at 1.33 Å, 3 Ba at 2.71–3.57 Å
Volume 84.2 Å³ per formula unit, formation energy -585 kJ/mol

### LiCuP2O6
Space group P1 (No. 1), 20 atoms in the conventional cell
Cell: a = 4.741 Å, b = 7.328 Å, c = 8.693 Å, α = 65.95 °, β = 89.25 °, γ = 76.56 °
Li ×1; neighbours 3 O at 1.83–1.91 Å
Li ×1; neighbours 4 O at 1.85–2.04 Å
Cu ×1; neighbours 3 O at 1.93–2.22 Å
Cu ×1; neighbours 3 O at 1.95–2.07 Å
P ×1; neighbours 4 O at 1.45–1.60 Å
P ×1; neighbours 4 O at 1.49–1.70 Å
P ×1; neighbours 4 O at 1.49–1.69 Å
P ×1; neighbours 4 O at 1.45–1.59 Å
O ×1; neighbours 2 P at 1.59 Å
O ×1; neighbours 1 P at 1.45 Å, 1 Cu at 1.95 Å
O ×1; neighbours 2 P at 1.52–1.70 Å
O ×1; neighbours 1 P at 1.50 Å, 1 Li at 1.87 Å, 1 Cu at 2.07 Å
O ×1; neighbours 1 P at 1.49 Å, 1 Li at 1.93 Å, 1 Cu at 2.22 Å
O ×1; neighbours 1 P at 1.49 Å, 1 Li at 1.83 Å
O ×1; neighbours 1 P at 1.50 Å, 1 Li at 1.85 Å, 1 Cu at 1.95 Å
O ×1; neighbours 1 P at 1.51 Å, 1 Li at 1.91 Å, 1 Cu at 1.93 Å
O ×1; neighbours 1 P at 1.45 Å, 1 Li at 1.92 Å
O ×1; neighbours 1 P at 1.51 Å, 1 Cu at 1.95 Å, 1 Li at 2.04 Å
O ×1; neighbours 2 P at 1.53–1.69 Å
O ×1; neighbours 2 P at 1.59 Å
Volume 133.5 Å³ per formula unit, formation energy -2065 kJ/mol

### La2Ti2O7
Space group P2_1 (No. 4), 44 atoms in the conventional cell
Cell: a = 7.769 Å, b = 5.528 Å, c = 12.999 Å, β = 98.63 °
La ×2; neighbours 8 O at 2.37–3.40 Å
La ×2; neighbours 10 O at 2.43–3.14 Å
La ×2; neighbours 12 O at 2.38–3.31 Å
La ×2; neighbours 12 O at 2.43–3.13 Å
Ti ×2; neighbours 6 O at 1.76–2.28 Å
Ti ×2; neighbours 6 O at 1.81–2.21 Å
Ti ×2; neighbours 6 O at 1.81–2.24 Å
Ti ×2; neighbours 6 O at 1.82–2.23 Å
O ×2; neighbours 1 Ti at 1.84 Å, 3 La at 2.43–2.48 Å
O ×2; neighbours 2 Ti at 1.98–2.01 Å, 2 La at 2.50–2.66 Å
O ×2; neighbours 2 Ti at 1.92–1.97 Å, 2 La at 2.40–2.53 Å
O ×2; neighbours 1 Ti at 1.88 Å, 3 La at 2.43–2.52 Å
O ×2; neighbours 2 Ti at 1.99 Å, 3 La at 2.43–3.13 Å
O ×2; neighbours 2 Ti at 1.81–2.23 Å, 3 La at 2.66–3.28 Å
O ×2; neighbours 1 Ti at 1.82 Å, 3 La at 2.44–2.51 Å
O ×2; neighbours 2 Ti at 1.95–2.24 Å, 4 La at 2.48–3.12 Å
O ×2; neighbours 1 Ti at 1.76 Å, 3 La at 2.37–3.14 Å
O ×2; neighbours 2 Ti at 1.98 Å, 3 La at 2.53–3.13 Å
O ×2; neighbours 2 Ti at 1.94–2.21 Å, 4 La at 2.49–3.11 Å
O ×2; neighbours 2 Ti at 1.92–2.01 Å, 2 La at 2.38–2.50 Å
O ×2; neighbours 2 Ti at 1.98 Å, 3 La at 2.54–2.99 Å
O ×2; neighbours 2 Ti at 1.81–2.28 Å, 4 La at 2.70–3.40 Å
Volume 138.0 Å³ per formula unit, formation energy -3866 kJ/mol